Crystal structures (calculated, ±0.03 eV per atom)

BaCaGdBiO6
Space group P222 (No. 16), 40 atoms in the conventional cell
Cell: a = 8.407 Å, b = 8.431 Å, c = 8.459 Å
Ba ×1 at 0.5000 0.0000 0.0000; neighbours 12 O at 2.85–3.15 Å
Ba ×1 at 0.0000 0.5000 0.5000; neighbours 12 O at 2.84–3.07 Å
Ba ×1 at 0.0000 0.0000 0.0000; neighbours 12 O at 2.64–3.31 Å
Ba ×1 at 0.5000 0.0000 0.5000; neighbours 12 O at 2.66–3.59 Å
Ca ×1 at 0.0000 0.0000 0.5000; neighbours 4 O at 2.36 Å
Ca ×1 at 0.5000 0.5000 0.5000; neighbours 8 O at 2.40–3.02 Å
Ca ×1 at 0.0000 0.5000 0.0000; neighbours 8 O at 2.42–2.84 Å
Ca ×1 at 0.5000 0.5000 0.0000; neighbours 4 O at 2.39 Å
Gd ×4 at 0.2487 0.7455 0.7491; neighbours 6 O at 2.22–2.28 Å
Bi ×4 at 0.7520 0.2566 0.2497; neighbours 6 O at 2.06–2.10 Å
O ×4 at 0.2905 0.0120 0.7356; neighbours 1 Bi at 2.10 Å, 1 Gd at 2.28 Å, 3 Ba at 2.66–3.31 Å
O ×4 at 0.5113 0.6975 0.7983; neighbours 1 Bi at 2.10 Å, 1 Gd at 2.28 Å, 2 Ca at 2.39–3.02 Å, 2 Ba at 3.07–3.59 Å
O ×4 at 0.2079 0.7653 0.0089; neighbours 1 Bi at 2.07 Å, 1 Gd at 2.23 Å, 2 Ba at 2.64–3.15 Å, 1 Ca at 2.84 Å
O ×4 at 0.1857 0.4914 0.7809; neighbours 1 Bi at 2.06 Å, 1 Gd at 2.22 Å, 1 Ca at 2.42 Å, 1 Ba at 2.84 Å
O ×4 at 0.9886 0.7970 0.6919; neighbours 1 Bi at 2.10 Å, 1 Gd at 2.28 Å, 1 Ca at 2.36 Å, 2 Ba at 2.99–3.12 Å
O ×4 at 0.3016 0.7045 0.4885; neighbours 1 Bi at 2.10 Å, 1 Gd at 2.28 Å, 1 Ca at 2.40 Å, 2 Ba at 3.00–3.07 Å
Volume 149.9 Å³ per formula unit, formation energy -26.46 eV per formula unit

---

BaCaGdBiO6
Space group F-43m (No. 216), 40 atoms in the conventional cell
Cell: a = 8.530 Å
Ba ×4 at 0.2500 0.2500 0.7500; neighbours 12 O at 3.02 Å
Ca ×4 at 0.2500 0.2500 0.2500; neighbours 12 O at 3.02 Å
Gd ×4 at 0.0000 0.0000 0.0000; neighbours 6 O at 2.21 Å
Bi ×4 at 0.5000 0.0000 0.0000; neighbours 6 O at 2.05 Å
O ×24 at 0.2409 0.5000 0.0000; neighbours 1 Bi at 2.05 Å, 1 Gd at 2.21 Å, 2 Ba at 3.02 Å, 2 Ca at 3.02 Å
Volume 155.2 Å³ per formula unit, formation energy -25.37 eV per formula unit

Crystal structure (±3 kJ/mol per atom)

BaCaLaBiO6
Space group P222 (No. 16), 40 atoms in the conventional cell
Cell: a = 8.569 Å, b = 8.588 Å, c = 8.611 Å
Ba ×1; neighbours 12 O at 2.96–3.10 Å
Ba ×1; neighbours 12 O at 2.83–3.23 Å
Ba ×1; neighbours 8 O at 2.64–3.03 Å
Ba ×1; neighbours 8 O at 2.63–3.15 Å
Ca ×1; neighbours 4 O at 2.37 Å
Ca ×1; neighbours 8 O at 2.38–3.14 Å
Ca ×1; neighbours 8 O at 2.41–2.98 Å
Ca ×1; neighbours 4 O at 2.35 Å
La ×4; neighbours 6 O at 2.33–2.44 Å
Bi ×4; neighbours 6 O at 2.07–2.13 Å
O ×4; neighbours 1 Bi at 2.10 Å, 1 La at 2.38 Å, 3 Ba at 2.63–3.10 Å
O ×4; neighbours 1 Bi at 2.09 Å, 1 La at 2.37 Å, 1 Ca at 2.41 Å, 1 Ba at 2.96 Å
O ×4; neighbours 1 Bi at 2.09 Å, 2 Ca at 2.35–3.14 Å, 1 La at 2.36 Å, 1 Ba at 3.09 Å
O ×4; neighbours 1 Bi at 2.08 Å, 1 La at 2.33 Å, 2 Ca at 2.38–2.98 Å, 1 Ba at 3.23 Å
O ×4; neighbours 1 Bi at 2.07 Å, 1 La at 2.33 Å, 2 Ba at 2.64–2.83 Å
O ×4; neighbours 1 Bi at 2.13 Å, 1 Ca at 2.37 Å, 1 La at 2.44 Å, 2 Ba at 3.08–3.15 Å
Volume 158.4 Å³ per formula unit, formation energy -2498 kJ/mol